# Relaxed crystal structures (computed, ±5 kJ/mol per atom)

Ba3Sr3Bi2N2
Space group P6_3/mmc (No. 194), 20 atoms in the conventional cell
Cell: a = 7.474 Å, c = 12.590 Å
Ba ×6 at 0.1733 0.3467 0.2500; neighbours 2 N at 2.69 Å, 2 Ba at 3.59 Å, 4 Bi at 3.74–3.87 Å, 4 Sr at 3.79 Å
Sr ×6 at 0.5000 0.0000 0.0000; neighbours 2 N at 2.59 Å, 4 Sr at 3.74 Å, 4 Bi at 3.74–3.82 Å, 4 Ba at 3.79 Å
Bi ×2 at 0.0000 0.0000 0.0000; neighbours 6 Sr at 3.74 Å, 6 Ba at 3.87 Å
Bi ×2 at 0.3333 0.6667 0.7500; neighbours 6 Ba at 3.74 Å, 6 Sr at 3.82 Å
N ×4 at 0.3333 0.6667 0.1140; neighbours 3 Sr at 2.59 Å, 3 Ba at 2.69 Å
Volume 304.5 Å³ per formula unit, formation energy -959 kJ/mol

NaBaBiNbO6
Space group P1 (No. 1), 40 atoms in the conventional cell
Cell: a = 8.208 Å, b = 8.211 Å, c = 8.377 Å, α = 89.95 °, β = 89.99 °, γ = 89.78 °
Ba ×1 at 0.0008 0.9902 0.9888; neighbours 12 O at 2.66–3.38 Å
Ba ×1 at 0.5005 0.4900 0.5164; neighbours 12 O at 2.67–3.41 Å
Ba ×1 at 0.4893 0.5068 0.0098; neighbours 11 O at 2.60–3.31 Å
Ba ×1 at 0.9899 0.0071 0.4859; neighbours 11 O at 2.57–3.38 Å
Na ×1 at 0.9931 0.5042 0.4953; neighbours 6 O at 2.34–2.93 Å
Na ×1 at 0.5095 0.0023 0.5093; neighbours 5 O at 2.39–2.74 Å
Na ×1 at 0.4974 0.0040 0.0020; neighbours 6 O at 2.33–2.92 Å
Na ×1 at 0.0103 0.5027 0.9851; neighbours 5 O at 2.40–2.71 Å
Nb ×1 at 0.2456 0.2505 0.2503; neighbours 6 O at 1.85–2.11 Å
Nb ×1 at 0.7543 0.2547 0.7660; neighbours 6 O at 1.87–2.37 Å
Nb ×1 at 0.2505 0.7554 0.7313; neighbours 6 O at 1.89–2.39 Å
Nb ×1 at 0.7433 0.7501 0.2499; neighbours 6 O at 1.85–2.12 Å
Bi ×1 at 0.7455 0.7572 0.7423; neighbours 6 O at 2.18–2.53 Å
Bi ×1 at 0.2430 0.7502 0.2497; neighbours 6 O at 2.04–2.16 Å
Bi ×1 at 0.7432 0.2505 0.2499; neighbours 6 O at 2.05–2.17 Å
Bi ×1 at 0.2523 0.2393 0.7596; neighbours 6 O at 2.18–2.53 Å
O ×1 at 0.2212 0.2804 0.0154; neighbours 1 Nb at 1.99 Å, 1 Bi at 2.18 Å, 1 Na at 2.52 Å, 2 Ba at 2.89–3.00 Å
O ×1 at 0.7862 0.2881 0.0012; neighbours 1 Nb at 2.01 Å, 1 Bi at 2.14 Å, 1 Na at 2.56 Å, 2 Ba at 3.01 Å
O ×1 at 0.2138 0.7109 0.0105; neighbours 1 Bi at 2.04 Å, 1 Nb at 2.39 Å, 1 Na at 2.40 Å, 2 Ba at 2.81–2.88 Å
O ×1 at 0.7955 0.7138 0.0379; neighbours 1 Nb at 1.85 Å, 1 Na at 2.51 Å, 1 Bi at 2.53 Å, 2 Ba at 2.86–3.05 Å
O ×1 at 0.0050 0.2684 0.2809; neighbours 1 Nb at 2.00 Å, 1 Bi at 2.17 Å, 1 Na at 2.64 Å, 2 Ba at 2.75–3.35 Å
O ×1 at 0.9953 0.7341 0.3052; neighbours 1 Bi at 2.09 Å, 1 Nb at 2.12 Å, 1 Na at 2.47 Å, 2 Ba at 2.71–3.38 Å
O ×1 at 0.9796 0.1909 0.7407; neighbours 1 Nb at 1.93 Å, 1 Bi at 2.28 Å, 2 Ba at 2.62–2.66 Å
O ×1 at 0.0262 0.8122 0.7241; neighbours 1 Nb at 1.90 Å, 1 Bi at 2.35 Å, 2 Ba at 2.57–2.66 Å
O ×1 at 0.2203 0.0050 0.2213; neighbours 1 Nb at 2.04 Å, 1 Bi at 2.11 Å, 2 Ba at 2.66–2.91 Å, 1 Na at 2.92 Å
O ×1 at 0.2941 0.9783 0.8096; neighbours 1 Nb at 1.98 Å, 1 Bi at 2.21 Å, 1 Na at 2.33 Å, 1 Ba at 2.84 Å
O ×1 at 0.7733 0.9943 0.2193; neighbours 1 Nb at 2.04 Å, 1 Bi at 2.13 Å, 2 Ba at 2.69–2.86 Å, 1 Na at 2.91 Å
O ×1 at 0.7036 0.0171 0.7751; neighbours 1 Nb at 2.00 Å, 1 Bi at 2.18 Å, 2 Na at 2.55–2.74 Å, 2 Ba at 3.03–3.38 Å
O ×1 at 0.2984 0.2113 0.4617; neighbours 1 Nb at 1.85 Å, 1 Na at 2.47 Å, 1 Bi at 2.53 Å, 2 Ba at 2.87–3.05 Å
O ×1 at 0.7139 0.2077 0.4895; neighbours 1 Bi at 2.05 Å, 1 Nb at 2.37 Å, 1 Na at 2.39 Å, 2 Ba at 2.80–2.91 Å
O ×1 at 0.2864 0.7891 0.4984; neighbours 1 Nb at 1.99 Å, 1 Bi at 2.14 Å, 1 Na at 2.54 Å, 2 Ba at 3.02 Å
O ×1 at 0.7188 0.7840 0.4839; neighbours 1 Nb at 1.99 Å, 1 Bi at 2.19 Å, 1 Na at 2.49 Å, 2 Ba at 2.89–3.02 Å
O ×1 at 0.4958 0.2351 0.1946; neighbours 1 Bi at 2.09 Å, 1 Nb at 2.11 Å, 1 Na at 2.49 Å, 2 Ba at 2.71–3.41 Å
O ×1 at 0.5040 0.7671 0.2189; neighbours 1 Nb at 1.99 Å, 1 Bi at 2.16 Å, 1 Na at 2.66 Å, 2 Ba at 2.77–3.37 Å
O ×1 at 0.5227 0.2983 0.7782; neighbours 1 Nb at 1.94 Å, 1 Bi at 2.28 Å, 2 Ba at 2.60–2.70 Å
O ×1 at 0.4831 0.7044 0.7631; neighbours 1 Nb at 1.97 Å, 1 Bi at 2.21 Å, 2 Ba at 2.63–2.72 Å
O ×1 at 0.2752 0.4942 0.2810; neighbours 1 Nb at 2.03 Å, 1 Bi at 2.13 Å, 2 Ba at 2.70–2.87 Å, 1 Na at 2.93 Å
O ×1 at 0.2077 0.5298 0.7272; neighbours 1 Nb at 1.89 Å, 1 Bi at 2.43 Å, 2 Na at 2.63–2.71 Å, 2 Ba at 3.00–3.31 Å
O ×1 at 0.7196 0.5051 0.2811; neighbours 1 Nb at 2.04 Å, 1 Bi at 2.11 Å, 2 Ba at 2.67–2.96 Å, 1 Na at 2.87 Å
O ×1 at 0.7916 0.4652 0.6896; neighbours 1 Nb at 1.87 Å, 1 Na at 2.34 Å, 1 Bi at 2.47 Å, 1 Ba at 2.80 Å
Volume 141.1 Å³ per formula unit, formation energy -2202 kJ/mol

---

# Relaxed crystal structures (±0.7 kcal/mol per atom)

NaBaBiNbO6
Space group F-43m (No. 216), 40 atoms in the conventional cell
Cell: a = 8.317 Å
Ba ×4 at 0.7500 0.7500 0.7500; neighbours 12 O at 2.94 Å
Na ×4 at 0.7500 0.7500 0.2500; neighbours 12 O at 2.94 Å
Nb ×4 at 0.5000 0.5000 0.0000; neighbours 6 O at 1.97 Å
Bi ×4 at 0.5000 0.0000 0.0000; neighbours 6 O at 2.18 Å
O ×24 at 0.7626 0.0000 0.0000; neighbours 1 Nb at 1.97 Å, 1 Bi at 2.18 Å, 2 Ba at 2.94 Å, 2 Na at 2.94 Å
Volume 143.8 Å³ per formula unit, formation energy -517 kcal/mol

NaBa4Bi3O12
Space group Im-3m (No. 229), 40 atoms in the conventional cell
Cell: a = 8.494 Å
Ba ×8 at 0.2500 0.7500 0.2500; neighbours 12 O at 3.00 Å
Na ×2 at 0.0000 0.0000 0.0000; neighbours 6 O at 2.26 Å
Bi ×6 at 0.5000 0.0000 0.5000; neighbours 6 O at 1.98–2.12 Å
O ×12 at 0.5000 0.5000 0.2336; neighbours 1 Bi at 1.98 Å, 1 Na at 2.26 Å, 4 Ba at 3.01 Å
O ×12 at 0.0000 0.7500 0.5000; neighbours 2 Bi at 2.12 Å, 4 Ba at 3.00 Å
Volume 306.4 Å³ per formula unit, formation energy -938 kcal/mol

NaBa3BiO6
Space group P1 (No. 1), 22 atoms in the conventional cell
Cell: a = 6.830 Å, b = 7.411 Å, c = 10.141 Å, α = 109.96 °, β = 108.51 °, γ = 92.79 °
Ba ×1 at 0.2335 0.1189 0.4341; neighbours 6 O at 2.49–2.90 Å
Ba ×1 at 0.2674 0.6417 0.7298; neighbours 7 O at 2.51–2.99 Å
Ba ×1 at 0.4307 0.1934 0.8323; neighbours 5 O at 2.44–2.74 Å
Ba ×1 at 0.8097 0.9899 0.5796; neighbours 5 O at 2.58–3.15 Å
Ba ×1 at 0.6702 0.3057 0.2800; neighbours 6 O at 2.41–2.86 Å
Ba ×1 at 0.5025 0.7467 0.1806; neighbours 6 O at 2.43–2.85 Å
Na ×1 at 0.7026 0.5265 0.6136; neighbours 4 O at 2.22–2.48 Å
Na ×1 at 0.2402 0.6687 0.4032; neighbours 4 O at 2.27–2.43 Å
Bi ×1 at 0.9532 0.5307 0.9734; neighbours 3 O at 2.04–2.18 Å
Bi ×1 at 0.9835 0.0093 0.0105; neighbours 3 O at 1.99–2.17 Å
O ×1 at 0.5852 0.6429 0.4117; neighbours 2 Na at 2.35–2.41 Å, 3 Ba at 2.59–2.61 Å
O ×1 at 0.2208 0.4583 0.9373; neighbours 1 Bi at 2.04 Å, 3 Ba at 2.62–2.95 Å
O ×1 at 0.5244 0.9776 0.0095; neighbours 1 O at 1.49 Å, 4 Ba at 2.74–2.99 Å
O ×1 at 0.4889 0.3821 0.6878; neighbours 1 Na at 2.22 Å, 3 Ba at 2.44–2.62 Å
O ×1 at 0.9481 0.7293 0.8566; neighbours 2 Bi at 2.07–2.18 Å, 1 Na at 2.40 Å, 1 Ba at 2.86 Å
O ×1 at 0.7369 0.9469 0.0884; neighbours 1 O at 1.49 Å, 1 Bi at 2.17 Å, 2 Ba at 2.70–2.86 Å
O ×1 at 0.1083 0.7485 0.1816; neighbours 1 Bi at 2.07 Å, 1 Na at 2.43 Å, 2 Ba at 2.70–2.90 Å
O ×1 at 0.0664 0.4254 0.4341; neighbours 1 O at 1.52 Å, 1 Na at 2.27 Å, 3 Ba at 2.59–2.71 Å
O ×1 at 0.1925 0.9254 0.6034; neighbours 1 Na at 2.39 Å, 4 Ba at 2.47–2.80 Å
O ×1 at 0.8108 0.1027 0.8561; neighbours 1 Bi at 1.99 Å, 2 Ba at 2.64–2.67 Å
O ×1 at 0.9697 0.3570 0.5280; neighbours 1 O at 1.52 Å, 1 Na at 2.48 Å, 4 Ba at 2.58–3.15 Å
O ×1 at 0.5545 0.0723 0.3682; neighbours 4 Ba at 2.41–2.58 Å
Volume 225.2 Å³ per formula unit, formation energy -511 kcal/mol

NaBaBiSnO6
Space group F-43m (No. 216), 40 atoms in the conventional cell
Cell: a = 8.184 Å
Ba ×4 at 0.5000 0.5000 0.0000; neighbours 12 O at 2.89 Å
Na ×4 at 0.5000 0.5000 0.5000; neighbours 12 O at 2.89 Å
Sn ×4 at 0.2500 0.7500 0.2500; neighbours 6 O at 2.04 Å
Bi ×4 at 0.2500 0.2500 0.2500; neighbours 6 O at 2.06 Å
O ×24 at 0.0013 0.7500 0.2500; neighbours 1 Sn at 2.04 Å, 1 Bi at 2.06 Å, 2 Na at 2.89 Å, 2 Ba at 2.89 Å
Volume 137.0 Å³ per formula unit, formation energy -423 kcal/mol

NaBaTbBiO6
Space group F-43m (No. 216), 40 atoms in the conventional cell
Cell: a = 8.383 Å
Ba ×4 at 0.2500 0.7500 0.2500; neighbours 12 O at 2.96 Å
Na ×4 at 0.7500 0.2500 0.7500; neighbours 12 O at 2.96 Å
Tb ×4 at 0.0000 0.0000 0.5000; neighbours 6 O at 2.12 Å
Bi ×4 at 0.5000 0.0000 0.5000; neighbours 6 O at 2.07 Å
O ×24 at 0.7466 0.0000 0.5000; neighbours 1 Bi at 2.07 Å, 1 Tb at 2.12 Å, 2 Na at 2.96 Å, 2 Ba at 2.96 Å
Volume 147.3 Å³ per formula unit, formation energy -528 kcal/mol

Na7Ba2Bi7Ti16O48
Space group P1 (No. 1), 80 atoms in the conventional cell
Cell: a = 5.478 Å, b = 5.537 Å, c = 36.030 Å, α = 87.45 °, β = 86.08 °, γ = 61.51 °
Ba: neighbours 12 O at 2.65–3.00 Å
Na: neighbours 9 to 10 O at 2.35–3.04 Å
Ti: neighbours 6 O at 1.76–2.31 Å
Bi: neighbours 6 to 8 O at 2.17–2.91 Å
O: neighbours 2 Ti at 1.76–2.31 Å, 0 to 2 Na at 2.35–3.04 Å, 0 to 2 Bi at 2.17–2.91 Å, 0 to 2 Ba at 2.65–3.00 Å
Volume 958.1 Å³ per formula unit, formation energy -4984 kcal/mol